# Relaxed crystal structures (computed, ±0.03 eV/atom)

Ag2Bi2SeS3
Space group P1 (No. 1), 8 atoms in the conventional cell
Cell: a = 5.614 Å, b = 5.777 Å, c = 6.901 Å, α = 114.28 °, β = 113.71 °, γ = 90.63 °
Ag ×1 at 0.0309 0.9722 0.0134; neighbours 5 S at 2.66–3.15 Å, 1 Se at 2.85 Å
Ag ×1 at 0.2632 0.7175 0.5001; neighbours 4 S at 2.66–3.14 Å, 2 Se at 2.74–2.92 Å
Bi ×1 at 0.5049 0.4816 0.9916; neighbours 5 S at 2.59–3.19 Å, 1 Se at 2.94 Å
Bi ×1 at 0.7571 0.2476 0.4973; neighbours 4 S at 2.61–3.00 Å, 2 Se at 2.72–3.06 Å
Se ×1 at 0.7540 0.7844 0.5113; neighbours 3 Bi at 2.72–3.06 Å, 3 Ag at 2.74–2.92 Å
S ×1 at 0.9723 0.5067 0.9970; neighbours 3 Bi at 2.61–3.01 Å, 3 Ag at 2.66–3.15 Å
S ×1 at 0.2207 0.2550 0.4930; neighbours 3 Bi at 2.61–3.00 Å, 3 Ag at 2.66–3.14 Å
S ×1 at 0.4969 0.0350 0.9962; neighbours 3 Bi at 2.59–3.19 Å, 3 Ag at 2.69–2.98 Å
Volume 182.6 Å³ per formula unit, formation energy -0.218 eV/atom

Ag2BiSbTe2Se2
Space group P1 (No. 1), 8 atoms in the conventional cell
Cell: a = 5.937 Å, b = 6.104 Å, c = 7.235 Å, α = 114.72 °, β = 113.72 °, γ = 90.72 °
Ag ×1 at 0.0262 0.9794 0.9881; neighbours 3 Se at 2.78–3.21 Å, 3 Te at 2.87–3.28 Å
Ag ×1 at 0.7510 0.1950 0.4829; neighbours 3 Se at 2.73–3.38 Å, 3 Te at 2.89–3.10 Å
Bi ×1 at 0.2714 0.7527 0.5117; neighbours 3 Se at 2.77–3.17 Å, 3 Te at 2.92–3.19 Å
Sb ×1 at 0.5108 0.4836 0.0223; neighbours 2 Se at 2.59–2.82 Å, 3 Te at 2.83–3.15 Å
Te ×1 at 0.2398 0.2656 0.4934; neighbours 3 Ag at 2.89–3.10 Å, 2 Bi at 2.92–3.19 Å, 1 Sb at 3.12 Å
Te ×1 at 0.9655 0.5112 0.9853; neighbours 2 Sb at 2.83–3.15 Å, 3 Ag at 2.87–3.28 Å, 1 Bi at 3.11 Å
Se ×1 at 0.7316 0.7569 0.5005; neighbours 3 Ag at 2.73–3.38 Å, 2 Bi at 2.77–3.17 Å, 1 Sb at 2.82 Å
Se ×1 at 0.5037 0.0557 0.0157; neighbours 1 Sb at 2.59 Å, 3 Ag at 2.78–3.21 Å, 1 Bi at 2.98 Å
Volume 212.8 Å³ per formula unit, formation energy -0.147 eV/atom

AgBiSe2
Space group I4_1/amd (No. 141), 16 atoms in the conventional cell, origin choice 2
Cell: a = 5.775 Å, c = 11.594 Å
Ag ×4 at 0.0000 0.2500 0.8750; neighbours 6 Se at 2.87–2.89 Å
Bi ×4 at 0.5000 0.7500 0.8750; neighbours 6 Se at 2.89–2.93 Å
Se ×8 at 0.0000 0.2500 0.1221; neighbours 3 Ag at 2.87–2.89 Å, 3 Bi at 2.89–2.93 Å
Volume 96.7 Å³ per formula unit, formation energy -0.223 eV/atom

AgBiSe2
Space group Pm (No. 6), 4 atoms in the conventional cell
Cell: a = 4.085 Å, b = 4.081 Å, c = 6.032 Å, β = 90.34 °
Ag ×1 at 0.9882 0.0000 0.0233; neighbours 6 Se at 2.71–3.33 Å
Bi ×1 at 0.5016 0.5000 0.5359; neighbours 6 Se at 2.61–3.42 Å
Se ×1 at 0.0127 0.0000 0.4719; neighbours 2 Ag at 2.71–3.33 Å, 4 Bi at 2.88–2.95 Å
Se ×1 at 0.4975 0.5000 0.9690; neighbours 2 Bi at 2.61–3.42 Å, 4 Ag at 2.88–2.93 Å
Volume 100.6 Å³ per formula unit, formation energy -0.192 eV/atom